# Crystal structures (computed, ±0.03 eV per atom)

### NaMnCPO7
Space group P1 (No. 1), 44 atoms in the conventional cell
Cell: a = 7.705 Å, b = 8.019 Å, c = 9.367 Å, α = 87.65 °, β = 85.01 °, γ = 79.69 °
Na ×1; neighbours 7 O at 2.30–2.75 Å
Na ×1; neighbours 5 O at 2.19–2.53 Å
Na ×1; neighbours 7 O at 2.24–2.84 Å
Na ×1; neighbours 7 O at 2.21–2.74 Å
Mn ×1; neighbours 6 O at 1.86–1.91 Å, 1 C at 2.33 Å
Mn ×1; neighbours 6 O at 1.87–1.91 Å, 1 C at 2.35 Å
Mn ×1; neighbours 6 O at 1.84–1.92 Å, 1 C at 2.34 Å
Mn ×1; neighbours 6 O at 1.86–1.93 Å, 1 C at 2.33 Å
P ×1; neighbours 4 O at 1.52–1.55 Å
P ×1; neighbours 4 O at 1.52–1.54 Å
P ×1; neighbours 4 O at 1.52–1.55 Å
P ×1; neighbours 4 O at 1.51–1.55 Å
C ×1; neighbours 3 O at 1.21–1.32 Å, 1 Mn at 2.35 Å
C ×1; neighbours 3 O at 1.22–1.32 Å, 1 Mn at 2.33 Å
C ×1; neighbours 3 O at 1.22–1.32 Å, 1 Mn at 2.34 Å
C ×1; neighbours 3 O at 1.20–1.34 Å, 1 Mn at 2.33 Å
O ×1; neighbours 1 C at 1.22 Å, 2 Na at 2.30–2.45 Å
O ×1; neighbours 1 C at 1.20 Å, 1 Na at 2.53 Å
O ×1; neighbours 1 C at 1.30 Å, 1 Mn at 1.91 Å, 1 Na at 2.43 Å
O ×1; neighbours 1 C at 1.32 Å, 1 Mn at 1.89 Å, 1 Na at 2.19 Å
O ×1; neighbours 1 C at 1.32 Å, 1 Mn at 1.91 Å, 1 Na at 2.55 Å
O ×1; neighbours 1 C at 1.32 Å, 1 Mn at 1.89 Å, 1 Na at 2.33 Å
O ×1; neighbours 1 P at 1.54 Å, 1 Mn at 1.89 Å, 1 Na at 2.55 Å
O ×1; neighbours 1 P at 1.54 Å, 1 Mn at 1.88 Å, 1 Na at 2.64 Å
O ×1; neighbours 1 P at 1.52 Å, 1 Mn at 1.86 Å
O ×1; neighbours 1 P at 1.53 Å, 1 Mn at 1.87 Å
O ×1; neighbours 1 P at 1.55 Å, 1 Mn at 1.88 Å, 1 Na at 2.75 Å
O ×1; neighbours 1 P at 1.52 Å, 1 Mn at 1.91 Å, 1 Na at 2.42 Å
O ×1; neighbours 1 P at 1.51 Å, 1 Mn at 1.90 Å
O ×1; neighbours 1 P at 1.52 Å, 1 Mn at 1.88 Å
O ×1; neighbours 1 P at 1.53 Å, 1 Mn at 1.91 Å, 1 Na at 2.75 Å
O ×1; neighbours 1 P at 1.52 Å, 1 Mn at 1.93 Å, 1 Na at 2.34 Å
O ×1; neighbours 1 P at 1.54 Å, 1 Mn at 1.89 Å, 1 Na at 2.33 Å
O ×1; neighbours 1 P at 1.54 Å, 1 Mn at 1.90 Å, 1 Na at 2.74 Å
O ×1; neighbours 1 P at 1.52 Å, 1 Mn at 1.86 Å
O ×1; neighbours 1 P at 1.55 Å, 1 Mn at 1.91 Å, 2 Na at 2.47–2.60 Å
O ×1; neighbours 1 P at 1.53 Å, 1 Mn at 1.84 Å
O ×1; neighbours 1 P at 1.55 Å, 1 Mn at 1.91 Å, 2 Na at 2.71–2.84 Å
O ×1; neighbours 1 C at 1.32 Å, 1 Mn at 1.92 Å, 1 Na at 2.50 Å
O ×1; neighbours 1 C at 1.34 Å, 1 Mn at 1.89 Å, 1 Na at 2.58 Å
O ×1; neighbours 1 C at 1.33 Å, 1 Mn at 1.90 Å, 1 Na at 2.43 Å
O ×1; neighbours 1 C at 1.31 Å, 1 Mn at 1.91 Å, 1 Na at 2.47 Å
O ×1; neighbours 1 C at 1.21 Å, 1 Na at 2.24 Å
O ×1; neighbours 1 C at 1.22 Å, 2 Na at 2.21–2.32 Å
Volume 141.8 Å³ per formula unit, formation energy -22.03 eV per formula unit

---

### SnI3
Space group C2 (No. 5), 16 atoms in the conventional cell
Cell: a = 7.285 Å, b = 12.725 Å, c = 7.330 Å, β = 110.23 °
Sn ×2; neighbours 6 I at 2.82–2.93 Å
Sn ×2; neighbours 6 I at 2.96–3.17 Å
I ×4; neighbours 2 Sn at 2.87–3.11 Å
I ×4; neighbours 2 Sn at 2.93–2.96 Å
I ×4; neighbours 2 Sn at 2.82–3.17 Å
Volume 159.4 Å³ per formula unit, formation energy -1.52 eV per formula unit